Crystal structures (computed, from a machine-learned potential, ±0.03 eV/atom)

### PdRe2N4O8
Space group C2/m (No. 12), 30 atoms in the conventional cell
Cell: a = 11.232 Å, b = 3.740 Å, c = 8.663 Å, β = 95.44 °
Re ×4 at 0.1926 0.5000 0.2295; neighbours 4 O at 1.70–2.11 Å, 2 N at 2.05–2.14 Å
Pd ×2 at 0.5000 0.5000 0.5000; neighbours 2 N at 2.14 Å
N ×4 at 0.0796 0.5000 0.4021; neighbours 1 O at 1.30 Å, 1 Re at 2.05 Å
N ×4 at 0.3819 0.5000 0.2906; neighbours 1 O at 1.19 Å, 1 Re at 2.14 Å, 1 Pd at 2.14 Å
O ×4 at 0.4348 0.5000 0.1777; neighbours 1 N at 1.19 Å
O ×4 at 0.3131 0.0000 0.5283; neighbours 1 N at 1.30 Å, 1 Re at 2.11 Å
O ×4 at 0.3444 0.0000 0.9658; neighbours 1 Re at 1.70 Å
O ×4 at 0.1963 0.0000 0.2491; neighbours 2 Re at 1.88 Å
Volume 181.1 Å³ per formula unit, formation energy -0.209 eV/atom

### Ni3S2
Space group R32 (No. 155), 15 atoms in the conventional cell
Cell: a = 5.721 Å, c = 7.092 Å
Ni ×9 at 0.0784 0.6667 0.1667; neighbours 4 S at 2.25–2.28 Å
S ×6 at 0.3333 0.6667 0.9196; neighbours 6 Ni at 2.25–2.28 Å
Volume 67.0 Å³ per formula unit, formation energy -0.462 eV/atom